# Relaxed crystal structures (calculated, ±5 kJ/mol per atom)

C3H9Br3NP
Space group P2_1/c (No. 14), 68 atoms in the conventional cell
Cell: a = 5.895 Å, b = 10.745 Å, c = 14.075 Å, β = 104.41 °
P ×4; neighbours 1 N at 1.95 Å, 2 Br at 2.22–2.24 Å
H ×4; neighbours 1 C at 1.09 Å
H ×4; neighbours 1 C at 1.09 Å
H ×4; neighbours 1 C at 1.09 Å
H ×4; neighbours 1 C at 1.09 Å
H ×4; neighbours 1 C at 1.09 Å
H ×4; neighbours 1 C at 1.09 Å
H ×4; neighbours 1 C at 1.09 Å
H ×4; neighbours 1 C at 1.09 Å
H ×4; neighbours 1 C at 1.09 Å
C ×4; neighbours 3 H at 1.09 Å, 1 N at 1.49 Å
C ×4; neighbours 3 H at 1.09 Å, 1 N at 1.49 Å
C ×4; neighbours 3 H at 1.09 Å, 1 N at 1.48 Å
Br ×4
Br ×4; neighbours 1 P at 2.24 Å
Br ×4; neighbours 1 P at 2.22 Å
N ×4; neighbours 3 C at 1.48 Å, 1 P at 1.95 Å
Volume 215.9 Å³ per formula unit, formation energy -368 kJ/mol

PdH24C12P2N6Br2
Space group P2_1/c (No. 14), 94 atoms in the conventional cell
Cell: a = 7.186 Å, b = 11.646 Å, c = 11.915 Å, β = 121.70 °
P ×4; neighbours 3 C at 1.84 Å, 1 Pd at 2.31 Å
H ×4; neighbours 1 C at 1.10 Å
H ×4; neighbours 1 C at 1.09 Å
H ×4; neighbours 1 C at 1.09 Å
H ×4; neighbours 1 C at 1.09 Å
H ×4; neighbours 1 C at 1.09 Å
H ×4; neighbours 1 C at 1.09 Å
H ×4; neighbours 1 C at 1.09 Å
H ×4; neighbours 1 C at 1.09 Å
H ×4; neighbours 1 C at 1.09 Å
H ×4; neighbours 1 C at 1.09 Å
H ×4; neighbours 1 C at 1.09 Å
H ×4; neighbours 1 C at 1.09 Å
Pd ×2; neighbours 2 P at 2.31 Å, 2 Br at 2.43 Å
C ×4; neighbours 2 H at 1.09 Å, 1 N at 1.46 Å, 1 P at 1.85 Å
C ×4; neighbours 2 H at 1.09 Å, 1 N at 1.47 Å, 1 P at 1.85 Å
C ×4; neighbours 2 H at 1.09 Å, 1 N at 1.46 Å, 1 P at 1.84 Å
C ×4; neighbours 2 H at 1.09 Å, 2 N at 1.46 Å
C ×4; neighbours 2 H at 1.09 Å, 2 N at 1.46 Å
C ×4; neighbours 2 H at 1.09 Å, 2 N at 1.46 Å
Br ×4; neighbours 1 Pd at 2.43 Å
N ×4; neighbours 3 C at 1.46 Å
N ×4; neighbours 3 C at 1.46 Å
N ×4; neighbours 3 C at 1.46 Å
Volume 424.2 Å³ per formula unit, formation energy -428 kJ/mol

C10H29BrNP3Si
Space group P2_1/c (No. 14), 180 atoms in the conventional cell
Cell: a = 14.787 Å, b = 10.724 Å, c = 11.532 Å, β = 102.31 °
Si ×4; neighbours 1 N at 1.69 Å, 3 C at 1.86 Å
P ×4; neighbours 1 N at 1.53 Å, 2 C at 1.79 Å, 1 P at 2.21 Å
P ×4; neighbours 3 C at 1.79 Å, 1 P at 2.21 Å
P ×4; neighbours 3 C at 1.83–1.86 Å
H ×4; neighbours 1 C at 1.09 Å
H ×4; neighbours 1 C at 1.09 Å
H ×4; neighbours 1 C at 1.09 Å
H ×4; neighbours 1 C at 1.09 Å
H ×4; neighbours 1 C at 1.09 Å
H ×4; neighbours 1 C at 1.09 Å
H ×4; neighbours 1 C at 1.09 Å
H ×4; neighbours 1 C at 1.09 Å
H ×4; neighbours 1 C at 1.09 Å
H ×4; neighbours 1 C at 1.09 Å
H ×4; neighbours 1 C at 1.09 Å
H ×4; neighbours 1 C at 1.10 Å
H ×4; neighbours 1 C at 1.10 Å
H ×4; neighbours 1 C at 1.09 Å
H ×4; neighbours 1 C at 1.09 Å
H ×4; neighbours 1 C at 1.09 Å
H ×4; neighbours 1 C at 1.09 Å
H ×4; neighbours 1 C at 1.09 Å
H ×4; neighbours 1 C at 1.09 Å
H ×4; neighbours 1 C at 1.09 Å
H ×4; neighbours 1 C at 1.09 Å
H ×4; neighbours 1 C at 1.09 Å
H ×4; neighbours 1 C at 1.09 Å
H ×4; neighbours 1 C at 1.09 Å
H ×4; neighbours 1 C at 1.09 Å
H ×4; neighbours 1 C at 1.09 Å
H ×4; neighbours 1 C at 1.09 Å
H ×4; neighbours 1 C at 1.09 Å
H ×4; neighbours 1 C at 1.09 Å
C ×4; neighbours 3 H at 1.09 Å, 1 P at 1.79 Å
C ×4; neighbours 3 H at 1.09 Å, 1 P at 1.79 Å
C ×4; neighbours 3 H at 1.09 Å, 1 P at 1.84 Å
C ×4; neighbours 3 H at 1.09 Å, 1 P at 1.83 Å
C ×4; neighbours 3 H at 1.09 Å, 1 Si at 1.87 Å
C ×4; neighbours 3 H at 1.09 Å, 1 Si at 1.86 Å
C ×4; neighbours 3 H at 1.09 Å, 1 P at 1.80 Å
C ×4; neighbours 2 H at 1.10 Å, 2 P at 1.80–1.86 Å
C ×4; neighbours 3 H at 1.09 Å, 1 P at 1.79 Å
C ×4; neighbours 3 H at 1.09 Å, 1 Si at 1.88 Å
Br ×4
N ×4; neighbours 1 P at 1.53 Å, 1 Si at 1.69 Å
Volume 446.7 Å³ per formula unit, formation energy -963 kJ/mol

C9H27BrN2PSi3
Space group P-1 (No. 2), 86 atoms in the conventional cell
Cell: a = 8.793 Å, b = 9.294 Å, c = 12.164 Å, α = 76.52 °, β = 81.94 °, γ = 63.00 °
Si ×2; neighbours 1 N at 1.80 Å, 3 C at 1.86 Å
Si ×2; neighbours 1 N at 1.76 Å, 3 C at 1.86 Å
Si ×2; neighbours 1 N at 1.76 Å, 3 C at 1.86 Å
P ×2; neighbours 1 N at 1.68 Å, 1 P at 2.26 Å, 1 Br at 2.32 Å
H ×2; neighbours 1 C at 1.09 Å
H ×2; neighbours 1 C at 1.09 Å
H ×2; neighbours 1 C at 1.09 Å
H ×2; neighbours 1 C at 1.09 Å
H ×2; neighbours 1 C at 1.09 Å
H ×2; neighbours 1 C at 1.09 Å
H ×2; neighbours 1 C at 1.09 Å
H ×2; neighbours 1 C at 1.09 Å
H ×2; neighbours 1 C at 1.09 Å
H ×2; neighbours 1 C at 1.09 Å
H ×2; neighbours 1 C at 1.10 Å
H ×2; neighbours 1 C at 1.09 Å
H ×2; neighbours 1 C at 1.09 Å
H ×2; neighbours 1 C at 1.09 Å
H ×2; neighbours 1 C at 1.09 Å
H ×2; neighbours 1 C at 1.09 Å
H ×2; neighbours 1 C at 1.09 Å
H ×2; neighbours 1 C at 1.09 Å
H ×2; neighbours 1 C at 1.09 Å
H ×2; neighbours 1 C at 1.09 Å
H ×2; neighbours 1 C at 1.09 Å
H ×2; neighbours 1 C at 1.09 Å
H ×2; neighbours 1 C at 1.09 Å
H ×2; neighbours 1 C at 1.09 Å
H ×2; neighbours 1 C at 1.09 Å
H ×2; neighbours 1 C at 1.09 Å
H ×2; neighbours 1 C at 1.09 Å
C ×2; neighbours 3 H at 1.09 Å, 1 Si at 1.86 Å
C ×2; neighbours 3 H at 1.09 Å, 1 Si at 1.86 Å
C ×2; neighbours 3 H at 1.09 Å, 1 Si at 1.87 Å
C ×2; neighbours 3 H at 1.09 Å, 1 Si at 1.87 Å
C ×2; neighbours 3 H at 1.09 Å, 1 Si at 1.86 Å
C ×2; neighbours 3 H at 1.09 Å, 1 Si at 1.87 Å
C ×2; neighbours 3 H at 1.09 Å, 1 Si at 1.87 Å
C ×2; neighbours 3 H at 1.09 Å, 1 Si at 1.86 Å
C ×2; neighbours 3 H at 1.09 Å, 1 Si at 1.87 Å
Br ×2; neighbours 1 P at 2.32 Å
N ×2; neighbours 1 N at 1.47 Å, 1 P at 1.68 Å, 1 Si at 1.80 Å
N ×2; neighbours 1 N at 1.47 Å, 2 Si at 1.76 Å
Volume 430.3 Å³ per formula unit, formation energy -923 kJ/mol

PbH6CNBr3
Space group Pm (No. 6), 12 atoms in the conventional cell
Cell: a = 5.902 Å, b = 5.851 Å, c = 5.954 Å, β = 93.29 °
H ×2; neighbours 1 N at 1.03 Å
H ×1; neighbours 1 N at 1.02 Å
H ×2; neighbours 1 C at 1.09 Å
H ×1; neighbours 1 C at 1.09 Å
Pb ×1; neighbours 6 Br at 2.87–3.06 Å
C ×1; neighbours 3 H at 1.09 Å, 1 N at 1.49 Å
Br ×1; neighbours 2 Pb at 2.94–3.03 Å
Br ×1; neighbours 2 Pb at 2.94 Å
Br ×1; neighbours 2 Pb at 2.87–3.06 Å
N ×1; neighbours 3 H at 1.02 Å, 1 C at 1.49 Å
Volume 205.3 Å³ per formula unit, formation energy -603 kJ/mol

PbH6CNBr3
Space group P1 (No. 1), 48 atoms in the conventional cell
Cell: a = 8.300 Å, b = 8.336 Å, c = 11.685 Å, α = 89.84 °, β = 88.97 °, γ = 88.72 °
H ×1; neighbours 1 C at 1.08 Å
H ×1; neighbours 1 C at 1.09 Å
H ×1; neighbours 1 N at 1.03 Å
H ×1; neighbours 1 N at 1.02 Å
H ×1; neighbours 1 N at 1.03 Å
H ×1; neighbours 1 C at 1.09 Å
H ×1; neighbours 1 C at 1.09 Å
H ×1; neighbours 1 N at 1.03 Å
H ×1; neighbours 1 N at 1.02 Å
H ×1; neighbours 1 N at 1.02 Å
H ×1; neighbours 1 C at 1.09 Å
H ×1; neighbours 1 C at 1.09 Å
H ×1; neighbours 1 N at 1.02 Å
H ×1; neighbours 1 N at 1.03 Å
H ×1; neighbours 1 N at 1.03 Å
H ×1; neighbours 1 C at 1.09 Å
H ×1; neighbours 1 C at 1.09 Å
H ×1; neighbours 1 N at 1.03 Å
H ×1; neighbours 1 N at 1.03 Å
H ×1; neighbours 1 N at 1.02 Å
H ×1; neighbours 1 C at 1.09 Å
H ×1; neighbours 1 C at 1.09 Å
H ×1; neighbours 1 C at 1.09 Å
H ×1; neighbours 1 C at 1.08 Å
Pb ×1; neighbours 6 Br at 2.93–3.07 Å
Pb ×1; neighbours 6 Br at 2.95–3.02 Å
Pb ×1; neighbours 6 Br at 2.93–3.06 Å
Pb ×1; neighbours 6 Br at 2.94–3.05 Å
C ×1; neighbours 3 H at 1.08 Å, 1 N at 1.48 Å
C ×1; neighbours 3 H at 1.09 Å, 1 N at 1.48 Å
C ×1; neighbours 3 H at 1.09 Å, 1 N at 1.48 Å
C ×1; neighbours 3 H at 1.08 Å, 1 N at 1.48 Å
Br ×1; neighbours 2 Pb at 2.93–3.06 Å
Br ×1; neighbours 2 Pb at 2.98–3.05 Å
Br ×1; neighbours 2 Pb at 2.95–3.07 Å
Br ×1; neighbours 2 Pb at 2.94–2.99 Å
Br ×1; neighbours 2 Pb at 2.95 Å
Br ×1; neighbours 2 Pb at 2.93–2.97 Å
Br ×1; neighbours 2 Pb at 2.98–3.00 Å
Br ×1; neighbours 2 Pb at 2.95–3.02 Å
Br ×1; neighbours 2 Pb at 2.97 Å
Br ×1; neighbours 2 Pb at 2.96–3.01 Å
Br ×1; neighbours 2 Pb at 2.97 Å
Br ×1; neighbours 2 Pb at 2.95–3.01 Å
N ×1; neighbours 3 H at 1.02 Å, 1 C at 1.48 Å
N ×1; neighbours 3 H at 1.02 Å, 1 C at 1.48 Å
N ×1; neighbours 3 H at 1.02 Å, 1 C at 1.48 Å
N ×1; neighbours 3 H at 1.02 Å, 1 C at 1.48 Å
Volume 202.0 Å³ per formula unit, formation energy -609 kJ/mol

C3H9BrN2S2
Space group P-1 (No. 2), 34 atoms in the conventional cell
Cell: a = 5.543 Å, b = 8.192 Å, c = 9.085 Å, α = 69.09 °, β = 81.82 °, γ = 77.66 °
H ×2; neighbours 1 C at 1.09 Å
H ×2; neighbours 1 C at 1.09 Å
H ×2; neighbours 1 C at 1.09 Å
H ×2; neighbours 1 C at 1.09 Å
H ×2; neighbours 1 C at 1.09 Å
H ×2; neighbours 1 C at 1.09 Å
H ×2; neighbours 1 C at 1.09 Å
H ×2; neighbours 1 C at 1.09 Å
H ×2; neighbours 1 C at 1.09 Å
C ×2; neighbours 3 H at 1.09 Å, 1 S at 1.75 Å
C ×2; neighbours 3 H at 1.09 Å, 1 S at 1.75 Å
C ×2; neighbours 3 H at 1.09 Å, 1 S at 1.77 Å
S ×2; neighbours 2 N at 1.64–1.66 Å, 1 C at 1.77 Å
S ×2; neighbours 2 N at 1.57 Å, 2 C at 1.75 Å
Br ×2
N ×2; neighbours 2 S at 1.57–1.64 Å
N ×2; neighbours 2 S at 1.57–1.66 Å
Volume 187.7 Å³ per formula unit, formation energy 58 kJ/mol

C5H10BrN3S2Se
Space group Pbca (No. 61), 176 atoms in the conventional cell
Cell: a = 8.853 Å, b = 11.632 Å, c = 21.895 Å
H ×8; neighbours 1 C at 1.09 Å
H ×8; neighbours 1 C at 1.09 Å
H ×8; neighbours 1 N at 1.04 Å
H ×8; neighbours 1 C at 1.09 Å
H ×8; neighbours 1 C at 1.09 Å
H ×8; neighbours 1 C at 1.09 Å
H ×8; neighbours 1 C at 1.09 Å
H ×8; neighbours 1 C at 1.09 Å
H ×8; neighbours 1 C at 1.09 Å
H ×8; neighbours 1 C at 1.09 Å
C ×8; neighbours 3 H at 1.09 Å, 1 N at 1.48 Å
C ×8; neighbours 3 H at 1.09 Å, 1 N at 1.48 Å
C ×8; neighbours 3 H at 1.09 Å, 1 N at 1.48 Å
C ×8; neighbours 1 N at 1.17 Å, 1 S at 1.69 Å
C ×8; neighbours 1 N at 1.17 Å, 1 S at 1.69 Å
Se ×8; neighbours 2 S at 2.26 Å
S ×8; neighbours 1 C at 1.69 Å, 1 Se at 2.26 Å
S ×8; neighbours 1 C at 1.69 Å, 1 Se at 2.26 Å
Br ×8
N ×8; neighbours 1 C at 1.17 Å
N ×8; neighbours 1 H at 1.04 Å, 3 C at 1.48 Å
N ×8; neighbours 1 C at 1.17 Å
Volume 281.9 Å³ per formula unit, formation energy -104 kJ/mol